## Relaxed crystal structure (computed, ±5 kJ/mol per atom)

SnBi
Space group I-4m2 (No. 119), 4 atoms in the conventional cell
Cell: a = 6.086 Å, c = 3.230 Å
Sn ×2 at 0.0000 0.5000 0.2500; neighbours 4 Bi at 3.15 Å, 2 Sn at 3.23 Å
Bi ×2 at 0.0000 0.0000 0.0000; neighbours 4 Sn at 3.15 Å, 2 Bi at 3.23 Å
Volume 59.8 Å³ per formula unit, formation energy 11 kJ/mol


## Relaxed crystal structure (±0.7 kcal/mol per atom)

CaBi2SnO6
Space group R3 (No. 146), 30 atoms in the conventional cell
Cell: a = 5.879 Å, c = 14.793 Å
Ca ×3 at 0.6667 0.3333 0.3240; neighbours 6 O at 2.25–2.38 Å
Sn ×3 at 0.3333 0.6667 0.1653; neighbours 6 O at 2.04–2.12 Å
Bi ×3 at 0.6667 0.3333 0.0376; neighbours 6 O at 2.20–2.67 Å
Bi ×3 at 0.0000 0.0000 0.2055; neighbours 6 O at 2.26–2.52 Å
O ×9 at 0.5727 0.6282 0.2644; neighbours 1 Sn at 2.12 Å, 2 Bi at 2.20–2.52 Å, 1 Ca at 2.25 Å
O ×9 at 0.0820 0.7624 0.1043; neighbours 1 Sn at 2.04 Å, 2 Bi at 2.26–2.67 Å, 1 Ca at 2.38 Å
Volume 147.7 Å³ per formula unit, formation energy -425 kcal/mol